## Crystal structures of PbSe2O6 (calculated, machine-learned potential, ±6 kJ/mol)

1) Pbcn, 126.4 Å³ per formula unit, relative energy 82.5 kJ/mol; a = 14.381 Å, b = 6.671 Å, c = 5.271 Å
   Pb (0.500, 0.165, 0.250): 6 O at 2.10–2.25 Å
   Se (0.345, 0.280, 0.765): 3 O at 1.61–1.84 Å
   O (0.421, 0.100, 0.597): 1 Se at 1.84 Å, 2 Pb at 2.20–2.25 Å
   O (0.419, 0.349, 0.017): 1 Se at 1.76 Å, 1 Pb at 2.10 Å
   O (0.268, 0.130, 0.883): 1 Se at 1.61 Å
2) P2_1/c, 138.1 Å³ per formula unit, relative energy 0.0 kJ/mol; a = 4.773 Å, b = 8.764 Å, c = 7.007 Å, β = 109.5 °
   Pb (0.500, 0.500, 0.000): 6 O at 2.12–2.15 Å
   Se (0.133, 0.654, 0.314): 3 O at 1.69–1.71 Å
   O (0.419, 0.939, 0.774): 1 Se at 1.69 Å, 1 Pb at 2.15 Å
   O (0.133, 0.152, 0.422): 1 Se at 1.71 Å, 1 Pb at 2.12 Å
   O (0.224, 0.839, 0.291): 1 Se at 1.70 Å, 1 Pb at 2.14 Å


## Crystal structures of PbSeO3 (±3 kJ/mol)

1) P2_1/c, 77.3 Å³ per formula unit, relative energy 0.1 kJ/mol
   Pb: 7 to 8 O at 2.36–3.05 Å
   Se: 3 O at 1.68–1.71 Å
   O: 1 Se at 1.68–1.71 Å, 2 to 3 Pb at 2.36–3.05 Å

2) P2_1/m, 77.3 Å³ per formula unit, relative energy 0.0 kJ/mol
   Pb: 9 O at 2.47–3.04 Å
   Se: 3 O at 1.68–1.70 Å
   O: 1 Se at 1.68–1.70 Å, 3 Pb at 2.47–3.04 Å


## Crystal structures of PbSiO3 (±7 meV/atom)

1) P2/c, 73.1 Å³ per formula unit, energy above the lowest 0 meV/atom; a = 11.180 Å, b = 7.009 Å, c = 12.910 Å, β = 119.8 °
   Si: 4 O at 1.59–1.64 Å
   Pb: 5 to 6 O at 2.23–3.02 Å
   O: 1 to 2 Si at 1.59–1.64 Å, 0 to 3 Pb at 2.23–3.02 Å
2) R-3, 70.7 Å³ per formula unit, energy above the lowest 82 meV/atom; a = 4.737 Å, c = 21.820 Å
   Si: 6 O at 1.78 Å
   Pb: 3 O at 2.19 Å
   O: 2 Si at 1.78 Å, 1 Pb at 2.19 Å
3) Pm-3m, 50.0 Å³ per formula unit, energy above the lowest 384 meV/atom; a = 3.684 Å
   Si: 6 O at 1.84 Å
   Pb: 12 O at 2.60 Å
   O: 2 Si at 1.84 Å, 4 Pb at 2.60 Å